Polymorphs of CoFe2O6 (computed, ±1.4 kcal/mol)

A) P321, 81.7 Å³ per formula unit, relative energy 1.9 kcal/mol
   Fe: 6 O at 1.92–1.99 Å
   Fe: 6 O at 1.83–1.89 Å
   Co: 6 O at 1.84 Å
   Co: 6 O at 1.85 Å
   O: 2 Fe at 1.84–1.99 Å, 1 Co at 1.85 Å
   O: 2 Fe at 1.83–1.99 Å, 1 Co at 1.85 Å
   O: 1 Co at 1.84 Å, 2 Fe at 1.89–1.92 Å

B) P4_2/mnm, 79.1 Å³ per formula unit, relative energy 0.0 kcal/mol
   Fe: 6 O at 1.84–1.86 Å
   Co: 6 O at 1.86 Å
   O: 2 Fe at 1.84–1.86 Å, 1 Co at 1.86 Å
   O: 2 Fe at 1.85 Å, 1 Co at 1.86 Å